Crystal structure (calculated, from a machine-learned potential, ±0.7 kcal/mol per atom)

### CaNiSi4O10
Space group P4/ncc (No. 130), 64 atoms in the conventional cell
Cell: a = 7.219 Å, c = 15.133 Å
Ca ×4; neighbours 8 O at 2.37–2.60 Å
Si ×16; neighbours 4 O at 1.59–1.63 Å
Ni ×4; neighbours 4 O at 1.87 Å
O ×16; neighbours 1 Si at 1.59 Å, 1 Ni at 1.87 Å, 1 Ca at 2.37 Å
O ×16; neighbours 2 Si at 1.62 Å, 1 Ca at 2.60 Å
O ×8; neighbours 2 Si at 1.60 Å
Volume 197.2 Å³ per formula unit, formation energy -1102 kcal/mol
Same arrangement of atoms: CaCrSi4O10, CaWSi4O10, SrCrSi4O10, MgCoSi4O10